Relaxed crystal structure (calculated, ±0.05 eV/atom)

ErMn2Ge2
Space group I4/mmm (No. 139), 10 atoms in the conventional cell
Cell: a = 3.922 Å, c = 10.821 Å
Er ×2 at 0.5000 0.5000 0.5000; neighbours 8 Ge at 3.04 Å, 8 Mn at 3.34 Å, 4 Er at 3.92 Å
Mn ×4 at 0.5000 0.0000 0.7500; neighbours 4 Ge at 2.44 Å, 4 Mn at 2.77 Å, 4 Er at 3.34 Å
Ge ×4 at 0.0000 0.0000 0.6153; neighbours 4 Mn at 2.44 Å, 1 Ge at 2.49 Å, 4 Er at 3.04 Å
Volume 83.2 Å³ per formula unit, formation energy -0.584 eV/atom
Same arrangement of atoms: TmFe2Ge2, SrMg2In2, TbAg2Si2, ThCr2Si2